Relaxed crystal structures (calculated, machine-learned potential, ±0.05 eV/atom)

### Ca5Ga2Sb6
Space group Pbam (No. 55), 26 atoms in the conventional cell
Cell: a = 12.023 Å, b = 13.949 Å, c = 4.432 Å
Ca ×4 at 0.6734 0.4853 0.0000; neighbours 7 Sb at 3.22–3.46 Å, 2 Ga at 3.53 Å, 4 Ca at 3.85–4.31 Å
Ca ×2 at 0.0000 0.5000 0.0000; neighbours 6 Sb at 3.15–3.17 Å, 4 Ca at 3.63–3.93 Å
Ca ×4 at 0.9087 0.2523 0.0000; neighbours 6 Sb at 3.14–3.20 Å, 3 Ca at 3.63–4.31 Å, 2 Ga at 3.66 Å
Ga ×4 at 0.3298 0.7120 0.5000; neighbours 4 Sb at 2.68–2.82 Å, 4 Ca at 3.53–3.66 Å
Sb ×4 at 0.9750 0.0997 0.5000; neighbours 1 Ga at 2.82 Å, 1 Sb at 2.85 Å, 6 Ca at 3.17–3.46 Å
Sb ×4 at 0.1620 0.3222 0.0000; neighbours 2 Ga at 2.70 Å, 4 Ca at 3.14–3.34 Å
Sb ×4 at 0.3447 0.0928 0.5000; neighbours 1 Ga at 2.68 Å, 6 Ca at 3.17–3.22 Å
Volume 371.6 Å³ per formula unit, formation energy -0.868 eV/atom

### AgH12C4NS5
Space group Cc (No. 9), 92 atoms in the conventional cell
Cell: a = 10.743 Å, b = 18.028 Å, c = 7.057 Å, β = 124.23 °
Ag ×4 at 0.1843 0.0215 0.2712; neighbours 4 S at 2.53–2.66 Å
H ×4 at 0.7514 0.1612 0.9744; neighbours 1 C at 1.09 Å
H ×4 at 0.7264 0.2442 0.8186; neighbours 1 C at 1.09 Å
H ×4 at 0.5907 0.1708 0.6858; neighbours 1 C at 1.09 Å
H ×4 at 0.7619 0.2430 0.5142; neighbours 1 C at 1.09 Å
H ×4 at 0.6250 0.1703 0.3744; neighbours 1 C at 1.09 Å
H ×4 at 0.8103 0.1585 0.4374; neighbours 1 C at 1.09 Å
H ×4 at 0.6518 0.0587 0.5814; neighbours 1 C at 1.09 Å
H ×4 at 0.8350 0.0466 0.6344; neighbours 1 C at 1.09 Å
H ×4 at 0.8148 0.0470 0.8682; neighbours 1 C at 1.09 Å
H ×4 at 0.0221 0.1415 0.8289; neighbours 1 C at 1.09 Å
H ×4 at 0.9933 0.1468 0.0542; neighbours 1 C at 1.09 Å
H ×4 at 0.9712 0.2279 0.8907; neighbours 1 C at 1.09 Å
C ×4 at 0.7090 0.1845 0.8061; neighbours 3 H at 1.09 Å, 1 N at 1.49 Å
C ×4 at 0.7437 0.1834 0.4934; neighbours 3 H at 1.09 Å, 1 N at 1.49 Å
C ×4 at 0.7719 0.0695 0.6990; neighbours 3 H at 1.09 Å, 1 N at 1.49 Å
C ×4 at 0.9582 0.1680 0.8867; neighbours 3 H at 1.09 Å, 1 N at 1.49 Å
S ×4 at 0.5437 0.4308 0.9375; neighbours 1 S at 2.07 Å, 2 Ag at 2.53–2.55 Å
S ×4 at 0.3499 0.1212 0.2651; neighbours 1 S at 2.05 Å, 1 Ag at 2.55 Å
S ×4 at 0.6491 0.3319 0.0924; neighbours 2 S at 2.06 Å
S ×4 at 0.8757 0.3525 0.3131; neighbours 2 S at 2.06 Å
S ×4 at 0.9013 0.4276 0.5541; neighbours 2 S at 2.05 Å, 1 Ag at 2.66 Å
N ×4 at 0.7955 0.1511 0.7211; neighbours 4 C at 1.49 Å
Volume 282.5 Å³ per formula unit, formation energy -0.130 eV/atom

### MnS2
Space group R-3m (No. 166), 9 atoms in the conventional cell
Cell: a = 3.333 Å, c = 18.477 Å
Mn ×3 at 0.6667 0.3333 0.3333; neighbours 6 S at 2.34 Å
S ×6 at 0.0000 0.0000 0.4053; neighbours 3 Mn at 2.34 Å
Volume 59.2 Å³ per formula unit, formation energy -0.654 eV/atom
Same arrangement of atoms: NiS2, FeS2

### LiV3O5F
Space group P1 (No. 1), 10 atoms in the conventional cell
Cell: a = 4.772 Å, b = 4.799 Å, c = 5.110 Å, α = 63.15 °, β = 81.92 °, γ = 74.74 °
Li ×1 at 0.5124 0.8367 0.3191; neighbours 5 O at 1.90–2.21 Å, 1 F at 1.94 Å
V ×1 at 0.5204 0.1324 0.7127; neighbours 5 O at 1.93–2.09 Å, 1 F at 2.17 Å, 1 V at 2.67 Å
V ×1 at 0.0042 0.3230 0.2952; neighbours 5 O at 1.80–2.08 Å, 1 F at 2.06 Å, 2 V at 2.75–2.87 Å
V ×1 at 0.9761 0.6763 0.6959; neighbours 5 O at 1.87–2.06 Å, 1 F at 2.10 Å, 3 V at 2.67–2.87 Å
O ×1 at 0.7671 0.4304 0.6059; neighbours 3 V at 1.93–2.00 Å, 1 Li at 2.02 Å
O ×1 at 0.2340 0.2750 0.0012; neighbours 3 V at 1.80–2.09 Å, 1 Li at 2.21 Å
O ×1 at 0.2348 0.9658 0.6060; neighbours 3 V at 1.93–1.99 Å, 1 Li at 2.03 Å
O ×1 at 0.7518 0.0631 0.3777; neighbours 3 V at 1.83–2.01 Å, 1 Li at 1.90 Å
O ×1 at 0.7453 0.7407 0.9993; neighbours 3 V at 1.87–2.08 Å, 1 Li at 2.00 Å
F ×1 at 0.2539 0.5567 0.3870; neighbours 1 Li at 1.94 Å, 3 V at 2.06–2.17 Å
Volume 100.7 Å³ per formula unit, formation energy -2.542 eV/atom

* * *

FeOF
Space group Pm (No. 6), 54 atoms in the conventional cell
Cell: a = 13.828 Å, b = 3.031 Å, c = 13.870 Å, β = 90.06 °
Fe ×1; neighbours 3 O at 1.89 Å, 3 F at 2.08–2.11 Å
Fe ×1; neighbours 6 F at 1.93–1.99 Å
Fe ×1; neighbours 3 O at 1.88–1.91 Å, 3 F at 2.08–2.10 Å
Fe ×1; neighbours 3 O at 1.81–1.91 Å, 3 F at 2.12–2.24 Å
Fe ×1; neighbours 3 O at 1.87 Å, 3 F at 2.05–2.18 Å
Fe ×1; neighbours 3 O at 1.90 Å, 3 F at 2.05–2.09 Å
Fe ×1; neighbours 5 O at 1.93–1.99 Å, 1 F at 2.13 Å
Fe ×1; neighbours 3 O at 1.88 Å, 3 F at 2.07–2.13 Å
Fe ×1; neighbours 3 O at 1.89–1.93 Å, 3 F at 2.01–2.10 Å
Fe ×1; neighbours 3 O at 1.89 Å, 3 F at 2.08–2.10 Å
Fe ×1; neighbours 3 O at 1.87–1.92 Å, 3 F at 2.05–2.13 Å
Fe ×1; neighbours 3 O at 1.84–1.89 Å, 3 F at 2.12 Å
Fe ×1; neighbours 4 O at 1.90–1.97 Å, 2 F at 2.12 Å
Fe ×1; neighbours 3 O at 1.89 Å, 3 F at 2.03–2.11 Å
Fe ×1; neighbours 3 O at 1.88–1.90 Å, 3 F at 2.07 Å
Fe ×1; neighbours 3 O at 1.85–1.89 Å, 3 F at 2.05–2.22 Å
Fe ×1; neighbours 3 O at 1.85–1.89 Å, 3 F at 2.10–2.21 Å
Fe ×1; neighbours 3 O at 1.86–1.90 Å, 3 F at 2.10 Å
O ×1; neighbours 3 Fe at 1.89–1.91 Å
O ×1; neighbours 3 Fe at 1.89 Å
O ×1; neighbours 3 Fe at 1.89–1.91 Å
O ×1; neighbours 3 Fe at 1.88–1.91 Å
O ×1; neighbours 3 Fe at 1.87–1.93 Å
O ×1; neighbours 3 Fe at 1.81–1.99 Å
O ×1; neighbours 3 Fe at 1.88–1.92 Å
O ×1; neighbours 3 Fe at 1.89 Å
O ×1; neighbours 3 Fe at 1.84–1.95 Å
O ×1; neighbours 3 Fe at 1.87–1.93 Å
O ×1; neighbours 3 Fe at 1.90 Å
O ×1; neighbours 3 Fe at 1.89–1.91 Å
O ×1; neighbours 3 Fe at 1.89 Å
O ×1; neighbours 3 Fe at 1.85–1.90 Å
O ×1; neighbours 3 Fe at 1.86–1.90 Å
O ×1; neighbours 3 Fe at 1.85–1.97 Å
O ×1; neighbours 3 Fe at 1.89–1.90 Å
O ×1; neighbours 3 Fe at 1.88–1.90 Å
F ×1; neighbours 3 Fe at 1.97–2.24 Å
F ×1; neighbours 3 Fe at 1.94–2.18 Å
F ×1; neighbours 3 Fe at 2.07–2.12 Å
F ×1; neighbours 3 Fe at 2.05–2.13 Å
F ×1; neighbours 3 Fe at 2.09 Å
F ×1; neighbours 3 Fe at 2.05–2.13 Å
F ×1; neighbours 3 Fe at 2.01–2.12 Å
F ×1; neighbours 3 Fe at 2.03–2.13 Å
F ×1; neighbours 3 Fe at 2.08–2.10 Å
F ×1; neighbours 3 Fe at 2.05–2.12 Å
F ×1; neighbours 3 Fe at 2.08–2.11 Å
F ×1; neighbours 3 Fe at 2.07–2.13 Å
F ×1; neighbours 3 Fe at 1.93–2.22 Å
F ×1; neighbours 3 Fe at 2.08–2.10 Å
F ×1; neighbours 3 Fe at 2.08–2.10 Å
F ×1; neighbours 3 Fe at 2.05–2.11 Å
F ×1; neighbours 3 Fe at 1.99–2.21 Å
F ×1; neighbours 3 Fe at 2.10 Å
Volume 32.3 Å³ per formula unit, formation energy -2.081 eV/atom

TiTaCN
Space group R3m (No. 160), 12 atoms in the conventional cell
Cell: a = 3.074 Å, c = 15.125 Å
Ta ×3; neighbours 3 C at 2.17 Å, 3 N at 2.21 Å
Ti ×3; neighbours 3 C at 2.13 Å, 3 N at 2.20 Å
C ×3; neighbours 3 Ti at 2.13 Å, 3 Ta at 2.17 Å
N ×3; neighbours 3 Ti at 2.20 Å, 3 Ta at 2.21 Å
Volume 41.3 Å³ per formula unit, formation energy -1.172 eV/atom